Bond lengths by coordination number (calculated)

bond,neighbours,"average length, median (Å)","average length, middle 80% (Å)",crystals,example
Ti(IV)–O,6,1.95,1.92–1.98,416,Na4Ti7O16
Zr(IV)–O,6,2.08,2.06–2.10,263,LiZr2P3O12
Hf(IV)–O,6,2.07,2.05–2.10,190,Na6CaHf3Si2P4O24


bond: Ti(IV)–S, Zr(IV)–S, Hf(IV)–S
neighbours: 6, 6, 6
average length, median (Å): 2.42, 2.54, 2.52
average length, middle 80% (Å): 2.42–2.45, 2.52–2.57, 2.48–2.54
crystals: 11, 14, 11
example: TiS2, Li7Y7ZrS16, SrHfS3


bond,neighbours,"average length, median (Å)","average length, middle 80% (Å)",crystals,example
Ti–Se,6,2.58,2.55–2.60,51,CsTi5Se8
Zr–Se,6,2.69,2.65–2.72,29,Tl4ZrSe4
Hf–Se,6,2.68,2.65–2.70,18,K3Hf2Se11


bond,neighbours,"average length, median (Å)","average length, middle 80% (Å)",crystals,example
Ti–N,3,1.90,1.88–2.07,5,Ca3TiN3
Zr–N,3,2.09,2.05–2.26,4,ZrTa2N3
Hf–N,3,2.23,2.11–2.29,4,HfTa2N3


bond  neighbours  average length, median (Å)  average length, middle 80% (Å)  crystals  example
Ti–N  6           2.11                        2.05–2.16                       32        TiNbN2
Zr–N  6           2.24                        2.20–2.29                       39        ZrTaN2
Hf–N  6           2.22                        2.19–2.26                       28        Hf3N4


Ti(IV)–N: neighbours 6; average length, median 2.10 Å; average length, middle 80% 2.08–2.12 Å; crystals 5; example Na2TiN2. Zr(IV)–N: neighbours 6; average length, median 2.24 Å; average length, middle 80% 2.21–2.27 Å; crystals 9; example ZnZrN2. Hf(IV)–N: neighbours 6; average length, median 2.21 Å; average length, middle 80% 2.19–2.26 Å; crystals 7; example SrHfN2.